Relaxed crystal structures (calculated, from a machine-learned potential, ±1.2 kcal/mol per atom)

### SrCoEuDyO6
Space group F-43m (No. 216), 40 atoms in the conventional cell
Cell: a = 7.930 Å
Sr ×4 at 0.0000 0.0000 0.0000
Eu ×4 at 0.5000 0.5000 0.5000
Dy ×4 at 0.7500 0.2500 0.7500
Co ×4 at 0.7500 0.2500 0.2500
O ×24 at 0.4820 0.2500 0.7500
Volume 124.7 Å³ per formula unit, formation energy -604 kcal/mol
Same arrangement of atoms: KCaBiWO6, SrCaFeZrO6, NaCeHfNbO6, NiEuSnWO6

### Zr2PdPt
Space group Amm2 (No. 38), 8 atoms in the conventional cell
Cell: a = 4.318 Å, b = 3.351 Å, c = 10.300 Å
Zr ×2 at 0.0000 0.0000 0.7334
Zr ×2 at 0.5000 0.5000 0.5163
Pd ×2 at 0.5000 0.5000 0.7857
Pt ×2 at 0.0000 0.0000 0.4637
Volume 74.5 Å³ per formula unit, formation energy -83 kcal/mol

### LaMnFeGe2
Space group I-4m2 (No. 119), 10 atoms in the conventional cell
Cell: a = 4.113 Å, c = 10.746 Å
La ×2 at 0.5000 0.5000 0.0000
Mn ×2 at 0.0000 0.5000 0.2500
Fe ×2 at 0.5000 0.0000 0.2500
Ge ×4 at 0.0000 0.0000 0.1246
Volume 90.9 Å³ per formula unit, formation energy -65 kcal/mol
Same arrangement of atoms: CeCoRhSi2, LaMnFeSi2, UCoNiGe2, UNiCuGe2

### Ta6Cr3Cu3C2
Space group Imm2 (No. 44), 56 atoms in the conventional cell
Cell: a = 8.095 Å, b = 8.105 Å, c = 11.469 Å
Ta ×2 at 0.0000 0.5000 0.0673
Ta ×2 at 0.0000 0.5000 0.6818
Ta ×8 at 0.1928 0.3078 0.8739
Ta ×2 at 0.5000 0.5000 0.4342
Ta ×2 at 0.5000 0.5000 0.8147
Ta ×8 at 0.8113 0.1915 0.1250
Cr ×4 at 0.5000 0.7472 0.9977
Cr ×4 at 0.2418 0.5000 0.2491
Cr ×4 at 0.0000 0.6562 0.3003
Cu ×4 at 0.8346 0.5000 0.4595
Cu ×4 at 0.5000 0.3382 0.2066
Cu ×4 at 0.6634 0.5000 0.0431
C ×4 at 0.0000 0.2504 0.9981
C ×4 at 0.2490 0.5000 0.7487
Volume 188.1 Å³ per formula unit, formation energy -78 kcal/mol

### NaPdF3
Space group P-1 (No. 2), 20 atoms in the conventional cell
Cell: a = 6.613 Å, b = 6.758 Å, c = 7.278 Å, α = 116.19 °, β = 106.13 °, γ = 91.47 °
Na ×2 at 0.4890 0.7566 0.9910
Na ×1 at 0.0000 0.5000 0.0000
Na ×1 at 0.0000 0.5000 0.5000
Pd ×2 at 0.4736 0.7401 0.4652
Pd ×1 at 0.0000 0.0000 0.0000
Pd ×1 at 0.0000 0.0000 0.5000
F ×2 at 0.1660 0.7209 0.4196
F ×2 at 0.3954 0.5714 0.1531
F ×2 at 0.5349 0.8997 0.7763
F ×2 at 0.8779 0.8655 0.1506
F ×2 at 0.8882 0.2778 0.1340
F ×2 at 0.7791 0.7515 0.4928
Volume 69.1 Å³ per formula unit, formation energy -231 kcal/mol

### Na4Zr2Ge3O12
Space group R-3 (No. 148), 126 atoms in the conventional cell
Cell: a = 9.460 Å, c = 22.227 Å
Na ×18 at 0.9995 0.3777 0.2509
Na ×3 at 0.0000 0.0000 0.0000
Na ×3 at 0.3333 0.6667 0.1667
Zr ×6 at 0.3333 0.6667 0.8105
Zr ×6 at 0.3333 0.6667 0.0226
Ge ×18 at 0.7043 0.0003 0.2498
O ×18 at 0.8056 0.9904 0.1862
O ×18 at 0.5149 0.8228 0.2480
O ×18 at 0.4912 0.3217 0.2525
O ×18 at 0.1349 0.4879 0.3536
Volume 287.1 Å³ per formula unit, formation energy -1236 kcal/mol